# Crystal structures (computed, machine-learned potential, ±0.03 eV per atom)

### MgFe4P4O16
Space group P1 (No. 1), 25 atoms in the conventional cell
Cell: a = 5.225 Å, b = 8.223 Å, c = 8.758 Å, α = 87.31 °, β = 85.54 °, γ = 75.56 °
Mg ×1 at 0.4669 0.0073 0.0792; neighbours 5 O at 2.04–2.09 Å
Fe ×1 at 0.6528 0.2140 0.5461; neighbours 4 O at 1.93–2.06 Å
Fe ×1 at 0.9054 0.3198 0.0497; neighbours 5 O at 1.82–2.12 Å
Fe ×1 at 0.0666 0.7123 0.9509; neighbours 4 O at 1.92–2.08 Å
Fe ×1 at 0.4374 0.8117 0.4562; neighbours 5 O at 1.85–2.10 Å
P ×1 at 0.1935 0.1907 0.3690; neighbours 4 O at 1.51–1.57 Å
P ×1 at 0.3861 0.2927 0.9009; neighbours 4 O at 1.48–1.57 Å
P ×1 at 0.5635 0.6874 0.1311; neighbours 4 O at 1.51–1.55 Å
P ×1 at 0.8393 0.8080 0.6251; neighbours 4 O at 1.52–1.57 Å
O ×1 at 0.3344 0.0125 0.3051; neighbours 1 P at 1.57 Å, 1 Mg at 2.04 Å, 1 Fe at 2.06 Å
O ×1 at 0.2126 0.1622 0.9354; neighbours 1 P at 1.57 Å, 1 Fe at 2.02 Å, 1 Mg at 2.06 Å
O ×1 at 0.0037 0.2746 0.2453; neighbours 1 P at 1.55 Å, 1 Fe at 1.82 Å
O ×1 at 0.6177 0.2133 0.0070; neighbours 1 P at 1.57 Å, 1 Fe at 1.98 Å, 1 Mg at 2.09 Å
O ×1 at 0.3998 0.2866 0.3874; neighbours 1 P at 1.51 Å, 1 Fe at 1.96 Å
O ×1 at 0.0326 0.1715 0.5170; neighbours 1 P at 1.51 Å, 1 Fe at 1.93 Å
O ×1 at 0.4878 0.3161 0.7408; neighbours 1 P at 1.48 Å, 1 Fe at 1.97 Å
O ×1 at 0.1889 0.4521 0.9644; neighbours 1 P at 1.55 Å, 2 Fe at 2.07–2.12 Å
O ×1 at 0.6658 0.5298 0.0395; neighbours 1 P at 1.52 Å, 1 Fe at 1.87 Å
O ×1 at 0.4889 0.6525 0.2971; neighbours 1 P at 1.51 Å, 1 Fe at 1.91 Å
O ×1 at 0.1236 0.7931 0.5610; neighbours 1 P at 1.52 Å, 1 Fe at 1.85 Å
O ×1 at 0.7223 0.6689 0.5709; neighbours 1 P at 1.53 Å, 1 Fe at 1.96 Å
O ×1 at 0.3254 0.7997 0.0502; neighbours 1 P at 1.55 Å, 1 Fe at 1.96 Å, 1 Mg at 2.06 Å
O ×1 at 0.8285 0.8176 0.7984; neighbours 1 P at 1.52 Å, 1 Fe at 1.92 Å
O ×1 at 0.7637 0.7991 0.1172; neighbours 1 P at 1.55 Å, 1 Mg at 2.04 Å, 1 Fe at 2.08 Å
O ×1 at 0.6429 0.9646 0.5553; neighbours 1 P at 1.57 Å, 2 Fe at 2.06–2.10 Å
Volume 363.1 Å³ per formula unit, formation energy -55.51 eV per formula unit

### MgFe2P2O8
Space group P1 (No. 1), 13 atoms in the conventional cell
Cell: a = 4.944 Å, b = 5.114 Å, c = 6.482 Å, α = 74.66 °, β = 87.18 °, γ = 67.50 °
Mg ×1 at 0.5433 0.4630 0.9329; neighbours 5 O at 1.99–2.21 Å
Fe ×1 at 0.7734 0.7482 0.2951; neighbours 5 O at 1.97–2.10 Å
Fe ×1 at 0.2031 0.2563 0.6784; neighbours 5 O at 2.04–2.15 Å
P ×1 at 0.1412 0.1405 0.2094; neighbours 4 O at 1.52–1.55 Å
P ×1 at 0.8635 0.8669 0.7780; neighbours 4 O at 1.53–1.55 Å
O ×1 at 0.3512 0.8316 0.3202; neighbours 1 P at 1.52 Å, 1 Fe at 1.97 Å
O ×1 at 0.8718 0.6876 0.6184; neighbours 1 P at 1.54 Å, 2 Fe at 2.09–2.13 Å
O ×1 at 0.8412 0.1371 0.1597; neighbours 1 P at 1.54 Å, 1 Mg at 2.04 Å, 1 Fe at 2.10 Å
O ×1 at 0.2592 0.2674 0.9994; neighbours 1 P at 1.54 Å, 1 Mg at 1.99 Å, 1 Fe at 2.13 Å
O ×1 at 0.7435 0.7234 0.9788; neighbours 1 P at 1.53 Å, 1 Mg at 2.02 Å, 1 Fe at 2.10 Å
O ×1 at 0.1771 0.8499 0.8126; neighbours 1 P at 1.54 Å, 1 Fe at 2.08 Å, 1 Mg at 2.09 Å
O ×1 at 0.1045 0.3414 0.3594; neighbours 1 P at 1.55 Å, 2 Fe at 2.04 Å
O ×1 at 0.6582 0.1941 0.7003; neighbours 1 P at 1.55 Å, 1 Fe at 2.15 Å, 1 Mg at 2.21 Å
Volume 145.8 Å³ per formula unit, formation energy -31.23 eV per formula unit

### MgFe4P4O16
Space group P1 (No. 1), 25 atoms in the conventional cell
Cell: a = 4.964 Å, b = 6.932 Å, c = 8.991 Å, α = 88.96 °, β = 80.73 °, γ = 89.16 °
Mg ×1 at 0.6849 0.2741 0.1387; neighbours 5 O at 1.95–2.20 Å
Fe ×1 at 0.6157 0.7487 0.2183; neighbours 5 O at 1.97–2.18 Å
Fe ×1 at 0.1489 0.3178 0.3788; neighbours 5 O at 1.97–2.23 Å
Fe ×1 at 0.8071 0.8060 0.6351; neighbours 5 O at 1.88–2.11 Å
Fe ×1 at 0.3880 0.2530 0.7844; neighbours 5 O at 1.87–2.15 Å
P ×1 at 0.8489 0.0197 0.9210; neighbours 4 O at 1.52–1.56 Å
P ×1 at 0.3526 0.5666 0.5612; neighbours 4 O at 1.52–1.55 Å
P ×1 at 0.6207 0.0628 0.4421; neighbours 4 O at 1.50–1.56 Å
P ×1 at 0.1918 0.5220 0.0674; neighbours 4 O at 1.51–1.56 Å
O ×1 at 0.3885 0.5586 0.3888; neighbours 1 P at 1.53 Å, 2 Fe at 2.08–2.18 Å
O ×1 at 0.8792 0.5264 0.1257; neighbours 1 P at 1.56 Å, 1 Mg at 2.00 Å, 1 Fe at 2.10 Å
O ×1 at 0.3194 0.7086 0.1010; neighbours 1 P at 1.51 Å, 1 Fe at 1.97 Å
O ×1 at 0.3004 0.3477 0.1542; neighbours 1 P at 1.56 Å, 1 Mg at 1.95 Å, 1 Fe at 2.05 Å
O ×1 at 0.2455 0.4706 0.9007; neighbours 1 P at 1.53 Å, 1 Fe at 1.91 Å
O ×1 at 0.1496 0.0550 0.8594; neighbours 1 P at 1.53 Å, 1 Fe at 1.87 Å
O ×1 at 0.6879 0.2105 0.8991; neighbours 1 P at 1.56 Å, 1 Fe at 1.96 Å, 1 Mg at 2.20 Å
O ×1 at 0.7465 0.8497 0.8434; neighbours 1 P at 1.52 Å, 1 Fe at 1.88 Å
O ×1 at 0.2218 0.3700 0.6129; neighbours 1 P at 1.55 Å, 2 Fe at 2.02–2.23 Å
O ×1 at 0.7616 0.8633 0.4112; neighbours 1 P at 1.55 Å, 2 Fe at 2.09–2.15 Å
O ×1 at 0.6241 0.5704 0.6223; neighbours 1 P at 1.54 Å, 1 Fe at 1.89 Å
O ×1 at 0.6271 0.0808 0.6139; neighbours 1 P at 1.56 Å, 2 Fe at 2.11–2.15 Å
O ×1 at 0.7949 0.9920 0.0930; neighbours 1 P at 1.54 Å, 1 Mg at 2.05 Å, 1 Fe at 2.13 Å
O ×1 at 0.3445 0.0622 0.3936; neighbours 1 P at 1.50 Å, 1 Fe at 2.02 Å
O ×1 at 0.7840 0.2277 0.3542; neighbours 1 P at 1.54 Å, 1 Fe at 1.97 Å, 1 Mg at 2.09 Å
O ×1 at 0.1788 0.7409 0.6170; neighbours 1 P at 1.52 Å, 1 Fe at 1.88 Å
Volume 305.3 Å³ per formula unit, formation energy -56.78 eV per formula unit

### MgFePO5
Space group Cc (No. 9), 32 atoms in the conventional cell
Cell: a = 6.810 Å, b = 8.085 Å, c = 6.866 Å, β = 113.40 °
Mg ×4 at 0.9256 0.6788 0.1823; neighbours 5 O at 1.95–2.18 Å
Fe ×4 at 0.4939 0.5123 0.4876; neighbours 6 O at 1.86–2.17 Å
P ×4 at 0.5117 0.8492 0.2436; neighbours 4 O at 1.53 Å
O ×4 at 0.6084 0.7258 0.1366; neighbours 1 P at 1.53 Å, 1 Mg at 2.09 Å, 1 Fe at 2.17 Å
O ×4 at 0.4459 0.7560 0.4030; neighbours 1 P at 1.53 Å, 1 Fe at 2.04 Å, 1 Mg at 2.05 Å
O ×4 at 0.8206 0.5584 0.5782; neighbours 1 P at 1.54 Å, 1 Mg at 2.07 Å, 1 Fe at 2.09 Å
O ×4 at 0.6624 0.0066 0.8556; neighbours 1 P at 1.54 Å, 1 Fe at 2.08 Å, 1 Mg at 2.18 Å
O ×4 at 0.4984 0.5889 0.7468; neighbours 2 Fe at 1.86–1.87 Å, 1 Mg at 1.95 Å
Volume 86.7 Å³ per formula unit, formation energy -19.79 eV per formula unit

### MgFe2P2O8
Space group C2/c (No. 15), 104 atoms in the conventional cell
Cell: a = 16.267 Å, b = 5.124 Å, c = 16.155 Å, β = 119.45 °
Mg ×8 at 0.7207 0.9585 0.6252; neighbours 6 O at 1.96–2.51 Å
Fe ×8 at 0.3780 0.4441 0.5348; neighbours 5 O at 2.01–2.21 Å
Fe ×4 at 0.5000 0.0000 0.5000; neighbours 6 O at 2.06–2.41 Å
Fe ×4 at 0.0000 0.2269 0.2500; neighbours 4 O at 1.95–2.01 Å
P ×8 at 0.6053 0.4759 0.6447; neighbours 4 O at 1.49–1.56 Å
P ×8 at 0.6600 0.9484 0.8857; neighbours 4 O at 1.51–1.56 Å
O ×8 at 0.8885 0.2745 0.4060; neighbours 1 P at 1.55 Å, 1 Fe at 2.06 Å, 1 Mg at 2.10 Å
O ×8 at 0.7491 0.6095 0.5809; neighbours 1 P at 1.54 Å, 1 Fe at 2.01 Å, 1 Mg at 2.06 Å
O ×8 at 0.6153 0.0299 0.9478; neighbours 1 P at 1.56 Å, 2 Fe at 2.14–2.41 Å, 1 Mg at 2.51 Å
O ×8 at 0.9066 0.7939 0.4233; neighbours 1 P at 1.56 Å, 2 Fe at 2.06–2.21 Å, 1 Mg at 2.23 Å
O ×8 at 0.5963 0.0064 0.7816; neighbours 1 P at 1.51 Å, 1 Fe at 1.95 Å
O ×8 at 0.1853 0.8443 0.4031; neighbours 1 P at 1.54 Å, 1 Fe at 2.06 Å, 1 Mg at 2.06 Å
O ×8 at 0.9890 0.0334 0.3525; neighbours 1 P at 1.56 Å, 2 Fe at 2.01–2.03 Å
O ×8 at 0.6908 0.4926 0.2393; neighbours 1 P at 1.49 Å, 1 Mg at 1.96 Å
Volume 146.6 Å³ per formula unit, formation energy -31.15 eV per formula unit

### MgFe3PO7
Space group P1 (No. 1), 12 atoms in the conventional cell
Cell: a = 5.170 Å, b = 5.320 Å, c = 5.506 Å, α = 106.81 °, β = 101.22 °, γ = 100.03 °
Mg ×1 at 0.0911 0.5538 0.9981; neighbours 6 O at 2.01–2.56 Å
Fe ×1 at 0.5193 0.1388 0.5326; neighbours 5 O at 1.99–2.24 Å
Fe ×1 at 0.5869 0.4894 0.1622; neighbours 6 O at 1.96–2.49 Å
Fe ×1 at 0.1725 0.5391 0.5339; neighbours 5 O at 1.89–2.07 Å
P ×1 at 0.9909 0.0148 0.0051; neighbours 4 O at 1.52–1.55 Å
O ×1 at 0.8392 0.8054 0.0992; neighbours 1 P at 1.52 Å, 1 Mg at 2.06 Å, 1 Fe at 2.10 Å
O ×1 at 0.8181 0.1845 0.8938; neighbours 1 P at 1.54 Å, 1 Mg at 2.06 Å, 2 Fe at 2.19–2.49 Å
O ×1 at 0.1364 0.8587 0.8188; neighbours 1 P at 1.53 Å, 1 Fe at 2.02 Å, 1 Mg at 2.13 Å
O ×1 at 0.3477 0.4109 0.7933; neighbours 3 Fe at 1.90–2.16 Å, 1 Mg at 2.01 Å
O ×1 at 0.2223 0.2268 0.2336; neighbours 1 P at 1.55 Å, 3 Fe at 2.07–2.31 Å, 1 Mg at 2.56 Å
O ×1 at 0.3581 0.7440 0.3564; neighbours 3 Fe at 1.92–2.14 Å, 1 Mg at 2.03 Å
O ×1 at 0.7928 0.3969 0.4487; neighbours 3 Fe at 1.89–2.01 Å
Volume 137.8 Å³ per formula unit, formation energy -24.10 eV per formula unit

### MgFe4P12O36
Space group P1 (No. 1), 53 atoms in the conventional cell
Cell: a = 8.535 Å, b = 8.556 Å, c = 8.645 Å, α = 91.17 °, β = 91.58 °, γ = 90.81 °
Mg ×1 at 0.4851 0.5948 0.9491; neighbours 5 O at 1.94–2.28 Å
Fe ×1 at 0.8648 0.6481 0.3623; neighbours 6 O at 1.98–2.09 Å
Fe ×1 at 0.6467 0.3414 0.8263; neighbours 6 O at 2.01–2.44 Å
Fe ×1 at 0.3680 0.8628 0.6386; neighbours 6 O at 2.02–2.39 Å
Fe ×1 at 0.1264 0.1406 0.1499; neighbours 6 O at 1.98–2.06 Å
P ×1 at 0.6914 0.9843 0.8212; neighbours 4 O at 1.48–1.61 Å
P ×1 at 0.7037 0.3094 0.4359; neighbours 4 O at 1.47–1.60 Å
P ×1 at 0.8183 0.6999 0.9585; neighbours 4 O at 1.48–1.58 Å
P ×1 at 0.8208 0.0134 0.3077; neighbours 4 O at 1.48–1.59 Å
P ×1 at 0.0326 0.6844 0.6911; neighbours 4 O at 1.47–1.60 Å
P ×1 at 0.1690 0.5072 0.2154; neighbours 4 O at 1.48–1.61 Å
P ×1 at 0.2019 0.1839 0.5506; neighbours 4 O at 1.47–1.60 Å
P ×1 at 0.2878 0.7928 0.0635; neighbours 4 O at 1.46–1.62 Å
P ×1 at 0.3088 0.4943 0.6644; neighbours 4 O at 1.47–1.59 Å
P ×1 at 0.4492 0.3304 0.1916; neighbours 4 O at 1.48–1.60 Å
P ×1 at 0.5401 0.8258 0.3118; neighbours 4 O at 1.46–1.62 Å
P ×1 at 0.9727 0.1773 0.8066; neighbours 4 O at 1.48–1.60 Å
O ×1 at 0.6379 0.6924 0.3619; neighbours 1 P at 1.49 Å, 1 Fe at 1.98 Å
O ×1 at 0.9706 0.7129 0.8623; neighbours 2 P at 1.57–1.60 Å
O ×1 at 0.8983 0.8799 0.3839; neighbours 1 P at 1.48 Å, 1 Fe at 2.00 Å
O ×1 at 0.8967 0.6349 0.5890; neighbours 1 P at 1.49 Å, 1 Fe at 1.98 Å
O ×1 at 0.0457 0.2081 0.6436; neighbours 2 P at 1.58 Å
O ×1 at 0.0856 0.3694 0.1444; neighbours 1 P at 1.48 Å, 1 Fe at 1.99 Å
O ×1 at 0.0937 0.1235 0.9203; neighbours 1 P at 1.49 Å, 1 Fe at 2.00 Å
O ×1 at 0.0944 0.5977 0.3409; neighbours 1 P at 1.48 Å, 1 Fe at 2.03 Å
O ×1 at 0.1288 0.8204 0.6487; neighbours 1 P at 1.47 Å, 1 Fe at 2.07 Å
O ×1 at 0.1402 0.5372 0.7258; neighbours 2 P at 1.59 Å
O ×1 at 0.1551 0.1443 0.3873; neighbours 1 P at 1.49 Å, 1 Fe at 2.06 Å
O ×1 at 0.1909 0.9134 0.1327; neighbours 1 P at 1.46 Å, 1 Fe at 2.03 Å
O ×1 at 0.2121 0.6217 0.0777; neighbours 2 P at 1.60 Å
O ×1 at 0.2696 0.3588 0.5456; neighbours 2 P at 1.56–1.60 Å
O ×1 at 0.3153 0.0926 0.6412; neighbours 1 P at 1.47 Å, 1 Fe at 2.02 Å
O ×1 at 0.3446 0.7858 0.9011; neighbours 1 P at 1.50 Å, 1 Mg at 2.08 Å, 1 Fe at 2.39 Å
O ×1 at 0.3403 0.4588 0.2708; neighbours 2 P at 1.59–1.60 Å
O ×1 at 0.3517 0.1961 0.1323; neighbours 1 P at 1.48 Å, 1 Fe at 1.99 Å
O ×1 at 0.4007 0.4345 0.8023; neighbours 1 P at 1.51 Å, 1 Mg at 1.96 Å, 1 Fe at 2.26 Å
O ×1 at 0.4206 0.8947 0.4094; neighbours 1 P at 1.46 Å, 1 Fe at 2.07 Å
O ×1 at 0.3823 0.6264 0.5861; neighbours 1 P at 1.47 Å, 1 Fe at 2.07 Å
O ×1 at 0.4540 0.7642 0.1523; neighbours 2 P at 1.62 Å, 1 Mg at 2.28 Å
O ×1 at 0.5494 0.2730 0.3322; neighbours 2 P at 1.56–1.60 Å
O ×1 at 0.8810 0.3161 0.8511; neighbours 1 P at 1.48 Å, 1 Fe at 2.02 Å
O ×1 at 0.5468 0.4155 0.0789; neighbours 1 P at 1.49 Å, 1 Mg at 1.99 Å, 1 Fe at 2.44 Å
O ×1 at 0.6032 0.8923 0.7000; neighbours 1 P at 1.48 Å, 1 Fe at 2.07 Å
O ×1 at 0.9020 0.0889 0.1778; neighbours 1 P at 1.49 Å, 1 Fe at 1.98 Å
O ×1 at 0.6506 0.9594 0.2456; neighbours 2 P at 1.59 Å
O ×1 at 0.6528 0.3432 0.5942; neighbours 1 P at 1.47 Å, 1 Fe at 2.01 Å
O ×1 at 0.6987 0.5931 0.8785; neighbours 1 P at 1.51 Å, 1 Mg at 1.94 Å, 1 Fe at 2.23 Å
O ×1 at 0.7460 0.8692 0.9564; neighbours 2 P at 1.58–1.61 Å
O ×1 at 0.7811 0.1410 0.4357; neighbours 2 P at 1.59 Å
O ×1 at 0.8067 0.4214 0.3557; neighbours 1 P at 1.49 Å, 1 Fe at 1.99 Å
O ×1 at 0.8618 0.6674 0.1214; neighbours 1 P at 1.48 Å, 1 Fe at 2.09 Å
O ×1 at 0.8569 0.0347 0.7562; neighbours 2 P at 1.59 Å
O ×1 at 0.6155 0.1200 0.8966; neighbours 1 P at 1.49 Å, 1 Fe at 2.02 Å
Volume 630.8 Å³ per formula unit, formation energy -123.70 eV per formula unit

### MgFe4P4O16
Space group P-1 (No. 2), 25 atoms in the conventional cell
Cell: a = 4.774 Å, b = 5.902 Å, c = 9.992 Å, α = 89.60 °, β = 87.49 °, γ = 89.31 °
Mg ×1 at 0.0000 0.0000 0.0000; neighbours 6 O at 2.06–2.13 Å
Fe ×2 at 0.4739 0.7426 0.2319; neighbours 6 O at 1.88–2.14 Å
Fe ×2 at 0.9437 0.2521 0.2888; neighbours 6 O at 2.00–2.36 Å
P ×2 at 0.5808 0.7504 0.9067; neighbours 4 O at 1.52–1.57 Å
P ×2 at 0.1062 0.2475 0.5960; neighbours 4 O at 1.49–1.57 Å
O ×2 at 0.1793 0.2448 0.4493; neighbours 1 P at 1.49 Å, 1 Fe at 2.00 Å
O ×2 at 0.7360 0.2293 0.0968; neighbours 1 P at 1.52 Å, 1 Mg at 2.06 Å, 1 Fe at 2.20 Å
O ×2 at 0.2653 0.0396 0.1593; neighbours 1 P at 1.57 Å, 1 Mg at 2.09 Å, 2 Fe at 2.14–2.33 Å
O ×2 at 0.2980 0.4542 0.1693; neighbours 1 P at 1.53 Å, 2 Fe at 2.02–2.36 Å
O ×2 at 0.3146 0.2430 0.9490; neighbours 1 P at 1.55 Å, 1 Fe at 2.03 Å, 1 Mg at 2.13 Å
O ×2 at 0.2435 0.4486 0.6707; neighbours 1 P at 1.57 Å, 2 Fe at 2.01–2.03 Å
O ×2 at 0.7918 0.2492 0.6243; neighbours 1 P at 1.51 Å, 1 Fe at 1.88 Å
O ×2 at 0.7515 0.9497 0.3245; neighbours 1 P at 1.57 Å, 2 Fe at 2.04–2.07 Å
Volume 281.2 Å³ per formula unit, formation energy -57.88 eV per formula unit